Crystal structures (calculated, machine-learned potential, ±0.03 eV/atom)

### K2CuPbN6O12
Space group Fmmm (No. 69), 88 atoms in the conventional cell
Cell: a = 10.392 Å, b = 10.426 Å, c = 10.878 Å
K ×8 at 0.2500 0.2500 0.2500
Cu ×4 at 0.5000 0.5000 0.5000
Pb ×4 at 0.5000 0.0000 0.5000
N ×8 at 0.3048 0.5000 0.5000
N ×8 at 0.5000 0.5000 0.2898
N ×8 at 0.5000 0.3048 0.5000
O ×16 at 0.0000 0.3978 0.7296
O ×16 at 0.2436 0.5000 0.5981
O ×16 at 0.1027 0.2562 0.5000
Volume 294.6 Å³ per formula unit, formation energy −0.603 eV/atom

### K2SrCuN6O12
Space group Fmmm (No. 69), 88 atoms in the conventional cell
Cell: a = 10.322 Å, b = 10.354 Å, c = 10.823 Å
K ×8 at 0.7500 0.2500 0.7500
Sr ×4 at 0.5000 0.0000 0.0000
Cu ×4 at 0.5000 0.0000 0.5000
N ×8 at 0.3035 0.0000 0.5000
N ×8 at 0.0000 0.0000 0.7883
N ×8 at 0.5000 0.3034 0.0000
O ×16 at 0.7588 0.0000 0.5984
O ×16 at 0.8968 0.2414 0.5000
O ×16 at 0.0000 0.1027 0.7270
Volume 289.2 Å³ per formula unit, formation energy −0.849 eV/atom

### K5Na3Cu8S8O36
Space group P2/c (No. 13), 120 atoms in the conventional cell
Cell: a = 13.716 Å, b = 4.951 Å, c = 23.264 Å, β = 90.20 °
K ×2 at 0.5000 0.1999 0.7500
K ×4 at 0.3841 0.7351 0.0432
K ×4 at 0.9287 0.2126 0.9329
Na ×4 at 0.7439 0.2522 0.3514
Na ×2 at 0.0000 0.1459 0.7500
Cu ×4 at 0.2086 0.7801 0.9185
Cu ×4 at 0.2863 0.7328 0.8026
Cu ×4 at 0.3508 0.2836 0.8879
Cu ×4 at 0.1540 0.2203 0.8423
S ×4 at 0.2558 0.2414 0.7210
S ×4 at 0.2212 0.2629 0.9983
S ×4 at 0.4867 0.7734 0.8788
S ×4 at 0.0124 0.7043 0.8508
O ×4 at 0.2530 0.2691 0.6585
O ×4 at 0.2994 0.9721 0.7343
O ×4 at 0.3221 0.4479 0.7464
O ×4 at 0.1598 0.2695 0.7466
O ×4 at 0.1542 0.1060 0.9604
O ×4 at 0.3224 0.2027 0.9827
O ×4 at 0.2022 0.1944 0.0579
O ×4 at 0.2015 0.5578 0.9905
O ×4 at 0.4577 0.7185 0.8193
O ×4 at 0.0325 0.7306 0.9127
O ×4 at 0.9137 0.7814 0.8361
O ×4 at 0.5893 0.7176 0.8897
O ×4 at 0.4259 0.6071 0.9187
O ×4 at 0.2656 0.0045 0.8596
O ×4 at 0.2418 0.5038 0.8652
O ×4 at 0.4703 0.0657 0.8924
O ×4 at 0.0290 0.4150 0.8346
O ×4 at 0.0826 0.8748 0.8181
Volume 789.9 Å³ per formula unit, formation energy −1.655 eV/atom

### KCuNb3O9
Space group Pnc2 (No. 30), 56 atoms in the conventional cell
Cell: a = 8.771 Å, b = 10.098 Å, c = 7.687 Å
K ×4 at 0.0864 0.2380 0.3122
Nb ×4 at 0.2059 0.9381 0.0689
Nb ×4 at 0.1944 0.5657 0.0773
Nb ×4 at 0.5718 0.7516 0.0659
Cu ×2 at 0.5000 0.5000 0.8133
Cu ×2 at 0.5000 0.5000 0.3051
O ×4 at 0.7262 0.6228 0.0909
O ×4 at 0.1449 0.5604 0.3046
O ×4 at 0.1437 0.7523 0.0528
O ×4 at 0.4160 0.6133 0.1201
O ×4 at 0.2741 0.1179 0.0117
O ×4 at 0.2761 0.9471 0.3024
O ×4 at 0.4159 0.6162 0.4845
O ×4 at 0.5601 0.8144 0.3039
O ×2 at 0.0000 0.5000 0.9899
O ×2 at 0.0000 0.5000 0.6172
Volume 170.2 Å³ per formula unit, formation energy −2.533 eV/atom

### K2CuNbS2
Space group P1 (No. 1), 24 atoms in the conventional cell
Cell: a = 5.130 Å, b = 9.182 Å, c = 15.141 Å, α = 85.78 °, β = 83.58 °, γ = 79.17 °
K ×1 at 0.6801 0.0204 0.5818
K ×1 at 0.7601 0.6268 0.5240
K ×1 at 0.2124 0.2588 0.4570
K ×1 at 0.4934 0.3437 0.7512
K ×1 at 0.2459 0.6390 0.2605
K ×1 at 0.8796 0.7116 0.9718
K ×1 at 0.6078 0.3411 0.0229
K ×1 at 0.2277 0.0097 0.0635
Nb ×1 at 0.8178 0.2724 0.2599
Nb ×1 at 0.6883 0.9939 0.2772
Nb ×1 at 0.0749 0.0165 0.7859
Nb ×1 at 0.3838 0.7486 0.7665
Cu ×1 at 0.3519 0.2275 0.2258
Cu ×1 at 0.1645 0.0369 0.3157
Cu ×1 at 0.5743 0.9665 0.8194
Cu ×1 at 0.8806 0.7903 0.7272
S ×1 at 0.0650 0.3637 0.1335
S ×1 at 0.7466 0.8433 0.1589
S ×1 at 0.7845 0.0658 0.9171
S ×1 at 0.6791 0.4105 0.3852
S ×1 at 0.4418 0.5910 0.8914
S ×1 at 0.9209 0.8882 0.4005
S ×1 at 0.0948 0.1786 0.6588
S ×1 at 0.2242 0.6554 0.6443
Volume 173.8 Å³ per formula unit, formation energy −0.653 eV/atom

### K3Cu3Nb2S8
Space group C2/c (No. 15), 64 atoms in the conventional cell
Cell: a = 23.398 Å, b = 5.528 Å, c = 14.090 Å, β = 120.65 °
K ×8 at 0.3083 0.9582 0.4044
K ×4 at 0.5000 0.5000 0.5000
Nb ×8 at 0.6266 0.2147 0.2801
Cu ×8 at 0.6225 0.7150 0.2810
Cu ×4 at 0.5000 0.7812 0.7500
S ×8 at 0.6570 0.5343 0.6846
S ×8 at 0.7880 0.5317 0.6082
S ×8 at 0.5385 0.9789 0.1576
S ×8 at 0.5919 0.5516 0.8767
Volume 392.0 Å³ per formula unit, formation energy −1.069 eV/atom